## Relaxed crystal structures (calculated, ±0.03 eV per atom)

### Li9Co3P8O29
Space group P-3c1 (No. 165), 98 atoms in the conventional cell
Cell: a = 9.472 Å, c = 13.464 Å
Li ×12 at 0.1002 0.7619 0.9366
Li ×4 at 0.3333 0.6667 0.1177
Li ×2 at 0.0000 0.0000 0.5000
Co ×6 at 0.4318 0.4318 0.7500
P ×12 at 0.6803 0.9091 0.1566
P ×4 at 0.6667 0.3333 0.1303
O ×12 at 0.8948 0.5137 0.3329
O ×12 at 0.2583 0.3352 0.6569
O ×6 at 0.2112 0.2112 0.2500
O ×12 at 0.2266 0.9992 0.9342
O ×12 at 0.6814 0.4937 0.1684
O ×4 at 0.3333 0.6667 0.4815
Volume 523.0 Å³ per formula unit, formation energy -117.40 eV per formula unit
Same arrangement of atoms: Li9Cu3P8O29, Li9Cr3P8O29, Li9Fe3P8O29, Li9V3P8O29

---

### LiCoP2O7
Space group P2_1/c (No. 14), 44 atoms in the conventional cell
Cell: a = 5.021 Å, b = 7.757 Å, c = 14.102 Å, β = 109.46 °
Li ×4 at 0.4701 0.2366 0.7664
Co ×4 at 0.9272 0.8505 0.1133
P ×4 at 0.9146 0.4735 0.1796
P ×4 at 0.6999 0.2101 0.0255
O ×4 at 0.3935 0.3196 0.5133
O ×4 at 0.2116 0.6261 0.7527
O ×4 at 0.2280 0.0356 0.7139
O ×4 at 0.7543 0.2950 0.4252
O ×4 at 0.8987 0.0893 0.1028
O ×4 at 0.7834 0.1020 0.5677
O ×4 at 0.2077 0.1574 0.3346
Volume 129.5 Å³ per formula unit, formation energy -24.10 eV per formula unit

---

### Li3CoP2O8
Space group P2_1 (No. 4), 56 atoms in the conventional cell
Cell: a = 8.006 Å, b = 10.188 Å, c = 8.093 Å, β = 104.67 °
Li ×2 at 0.1454 0.6542 0.4146
Li ×2 at 0.1473 0.8409 0.9084
Li ×2 at 0.3298 0.3544 0.5888
Li ×2 at 0.1006 0.3325 0.8371
Li ×2 at 0.8915 0.6640 0.6503
Li ×2 at 0.0519 0.0792 0.0379
Co ×2 at 0.5906 0.3368 0.3324
Co ×2 at 0.4156 0.6622 0.1636
P ×2 at 0.7796 0.9149 0.7879
P ×2 at 0.2683 0.9016 0.2906
P ×2 at 0.7961 0.5882 0.2850
P ×2 at 0.7342 0.0925 0.2065
O ×2 at 0.2312 0.0426 0.2447
O ×2 at 0.8791 0.3258 0.6721
O ×2 at 0.7420 0.4411 0.2467
O ×2 at 0.6126 0.8600 0.8295
O ×2 at 0.8134 0.8448 0.6364
O ×2 at 0.3688 0.1620 0.6873
O ×2 at 0.6870 0.1687 0.3570
O ×2 at 0.7551 0.9500 0.2508
O ×2 at 0.8490 0.6449 0.1345
O ×2 at 0.4300 0.8836 0.4501
O ×2 at 0.0668 0.1002 0.5507
O ×2 at 0.6737 0.3332 0.8608
O ×2 at 0.8903 0.1580 0.1648
O ×2 at 0.7390 0.0636 0.7444
O ×2 at 0.0692 0.4065 0.0541
O ×2 at 0.5772 0.1164 0.0498
Volume 159.7 Å³ per formula unit, formation energy -32.75 eV per formula unit

---

### Li2Co3P4O14
Space group P2_1/c (No. 14), 46 atoms in the conventional cell
Cell: a = 7.221 Å, b = 7.787 Å, c = 9.382 Å, β = 109.84 °
Li ×4 at 0.2958 0.4153 0.3656
Co ×4 at 0.8086 0.6251 0.9782
Co ×2 at 0.0000 0.0000 0.0000
P ×4 at 0.1170 0.7075 0.8053
P ×4 at 0.4043 0.4517 0.7816
O ×4 at 0.7202 0.8888 0.8770
O ×4 at 0.3859 0.9957 0.7034
O ×4 at 0.6783 0.1371 0.6943
O ×4 at 0.1521 0.8804 0.8802
O ×4 at 0.9640 0.0817 0.6067
O ×4 at 0.9868 0.7925 0.1384
O ×4 at 0.3817 0.1666 0.4024
Volume 248.1 Å³ per formula unit, formation energy -53.09 eV per formula unit